Crystal structures (computed, from a machine-learned potential, ±0.05 eV/atom)

AlTi3N
Space group Pm-3m (No. 221), 5 atoms in the conventional cell
Cell: a = 4.111 Å
Ti ×3 at 0.0000 0.5000 0.0000; neighbours 2 N at 2.06 Å, 4 Al at 2.91 Å, 8 Ti at 2.91 Å
Al ×1 at 0.5000 0.5000 0.5000; neighbours 12 Ti at 2.91 Å
N ×1 at 0.0000 0.0000 0.0000; neighbours 6 Ti at 2.06 Å
Volume 69.5 Å³ per formula unit, formation energy -0.958 eV/atom
Same arrangement of atoms: Y3TlC, Ca3AuN, MgCo3C, Fe3ZnC

---

Dy5Si4
Space group Pnma (No. 62), 36 atoms in the conventional cell
Cell: a = 7.336 Å, b = 14.503 Å, c = 7.629 Å
Dy ×4 at 0.6484 0.2500 0.9894; neighbours 6 Si at 2.88–3.25 Å, 8 Dy at 3.37–3.52 Å
Dy ×8 at 0.9756 0.0966 0.8183; neighbours 7 Si at 3.00–3.59 Å, 11 Dy at 3.47–4.45 Å
Dy ×8 at 0.6810 0.8774 0.8211; neighbours 6 Si at 2.83–3.00 Å, 10 Dy at 3.37–4.02 Å
Si ×4 at 0.7656 0.2500 0.6266; neighbours 1 Si at 2.49 Å, 8 Dy at 2.90–3.11 Å
Si ×4 at 0.0235 0.2500 0.1021; neighbours 1 Si at 2.49 Å, 8 Dy at 2.88–3.25 Å
Si ×8 at 0.8516 0.9601 0.5283; neighbours 1 Si at 2.50 Å, 8 Dy at 2.83–3.59 Å
Volume 202.9 Å³ per formula unit, formation energy -0.830 eV/atom

---

Li2FeSiO4
Space group Pna2_1 (No. 33), 32 atoms in the conventional cell
Cell: a = 10.845 Å, b = 6.170 Å, c = 4.929 Å
Li ×4 at 0.5761 0.7458 0.2649; neighbours 4 O at 1.94–2.05 Å
Li ×4 at 0.6585 0.5021 0.7639; neighbours 4 O at 1.91–2.01 Å
Fe ×4 at 0.8315 0.4911 0.2680; neighbours 4 O at 1.97–2.04 Å
Si ×4 at 0.5868 0.2496 0.2576; neighbours 4 O at 1.63 Å
O ×4 at 0.5550 0.7521 0.8680; neighbours 1 Si at 1.63 Å, 2 Li at 1.97 Å, 1 Fe at 1.98 Å
O ×4 at 0.5868 0.2508 0.9267; neighbours 1 Si at 1.63 Å, 2 Li at 1.91–1.94 Å, 1 Fe at 1.99 Å
O ×4 at 0.6553 0.4702 0.3647; neighbours 1 Si at 1.64 Å, 2 Li at 1.97 Å, 1 Fe at 1.97 Å
O ×4 at 0.6621 0.0327 0.3567; neighbours 1 Si at 1.64 Å, 2 Li at 2.01–2.05 Å, 1 Fe at 2.04 Å
Volume 82.4 Å³ per formula unit, formation energy -2.512 eV/atom